Relaxed crystal structures (computed, machine-learned potential, ±3 kJ/mol per atom)

### Na2Zn2Sn2SiS5O24
Space group P1 (No. 1), 108 atoms in the conventional cell
Cell: a = 8.427 Å, b = 8.447 Å, c = 22.238 Å, α = 90.74 °, β = 90.44 °, γ = 119.91 °
Na: neighbours 6 to 7 O at 2.22–3.02 Å
Zn: neighbours 5 to 6 O at 1.85–2.34 Å
Si: neighbours 4 O at 1.55–1.66 Å
Sn: neighbours 6 O at 1.90–2.18 Å
S: neighbours 4 O at 1.43–1.52 Å
O: neighbours 0 to 1 Si at 1.55–1.66 Å, 0 to 1 Zn at 1.85–2.34 Å, 0 to 1 S at 1.43–1.52 Å, 0 to 1 Na at 2.22–3.02 Å, 0 to 1 Sn at 1.90–2.18 Å
Volume 457.2 Å³ per formula unit, formation energy −6414 kJ/mol

---

### Na14Zn2Sn6Si9S3O48
Space group P1 (No. 1), 246 atoms in the conventional cell
Cell: a = 8.947 Å, b = 15.427 Å, c = 21.879 Å, α = 90.02 °, β = 90.33 °, γ = 90.02 °
Na: neighbours 5 to 9 O at 2.21–3.04 Å
Zn: neighbours 4 to 6 O at 1.93–2.33 Å
Si: neighbours 4 O at 1.57–1.66 Å
Sn: neighbours 6 O at 1.93–2.60 Å
S: neighbours 4 O at 1.44–1.51 Å
O: neighbours 0 to 1 Si at 1.57–1.66 Å, 0 to 1 Sn at 1.93–2.60 Å, 0 to 4 Na at 2.21–3.04 Å, 0 to 1 S at 1.44–1.51 Å, 0 to 1 Zn at 1.93–2.33 Å
Volume 1006.6 Å³ per formula unit, formation energy −18582 kJ/mol